## AcJ3, J = Al, Ga and In, space group P6_3/mmc (No. 194) (calculated, machine-learned potential, ±0.07 eV per atom)

{"compound": "AcAl3", "a (Å)": "6.894", "c (Å)": "4.620", "shortest distance from J (Å)": "2.75", "formation energy from the elements (eV per formula unit)": "−1.65"}
{"compound": "AcGa3", "a (Å)": "6.811", "c (Å)": "4.552", "shortest distance from J (Å)": "2.77", "formation energy from the elements (eV per formula unit)": "−2.43"}
{"compound": "AcIn3", "a (Å)": "7.134", "c (Å)": "5.047", "shortest distance from J (Å)": "3.11", "formation energy from the elements (eV per formula unit)": "−2.16"}